## Relaxed crystal structure (calculated, from a machine-learned potential, ±5 kJ/mol per atom)

ZrFeSi
Space group Pnma (No. 62), 12 atoms in the conventional cell
Cell: a = 6.392 Å, b = 3.971 Å, c = 7.030 Å
Zr ×4 at 0.4969 0.7500 0.1972; neighbours 6 Fe at 2.77–3.12 Å, 6 Si at 2.77–3.17 Å, 6 Zr at 3.28–3.97 Å
Fe ×4 at 0.6565 0.7500 0.5636; neighbours 4 Si at 2.34–2.47 Å, 6 Zr at 2.77–3.12 Å, 2 Fe at 2.96 Å
Si ×4 at 0.7893 0.7500 0.8938; neighbours 4 Fe at 2.34–2.47 Å, 6 Zr at 2.77–3.17 Å
Volume 44.6 Å³ per formula unit, formation energy -221 kJ/mol